## Relaxed crystal structures (calculated, machine-learned potential, ±0.03 eV/atom)

LiFeF4
Space group P2_1/c (No. 14), 24 atoms in the conventional cell
Cell: a = 7.341 Å, b = 4.927 Å, c = 7.199 Å, β = 101.86 °
Li ×4 at 0.6425 0.7526 0.3367; neighbours 5 F at 1.88–2.15 Å
Fe ×4 at 0.8155 0.2568 0.1789; neighbours 6 F at 1.86–1.98 Å
F ×4 at 0.5913 0.0817 0.1947; neighbours 1 Fe at 1.88 Å, 2 Li at 1.88–1.91 Å
F ×4 at 0.6959 0.5753 0.0836; neighbours 1 Fe at 1.86 Å, 2 Li at 1.94–2.13 Å
F ×4 at 0.8146 0.0936 0.9344; neighbours 2 Fe at 1.93–1.98 Å, 1 Li at 2.15 Å
F ×4 at 0.9439 0.9345 0.3028; neighbours 2 Fe at 1.95 Å
Volume 63.7 Å³ per formula unit, formation energy -2.796 eV/atom

---

LiFe2F5
Space group Cc (No. 9), 32 atoms in the conventional cell
Cell: a = 10.505 Å, b = 5.290 Å, c = 7.385 Å, β = 111.85 °
Li ×4 at 0.0194 0.1081 0.9654; neighbours 4 F at 1.79–2.03 Å
Fe ×4 at 0.8151 0.4943 0.1257; neighbours 6 F at 1.98–2.14 Å
Fe ×4 at 0.1904 0.4950 0.3822; neighbours 6 F at 2.01–2.14 Å
F ×4 at 0.9991 0.3622 0.7723; neighbours 1 Li at 1.91 Å, 2 Fe at 1.98–2.01 Å
F ×4 at 0.8759 0.8452 0.5378; neighbours 1 Li at 1.79 Å, 2 Fe at 2.02–2.09 Å
F ×4 at 0.7991 0.3175 0.3674; neighbours 3 Fe at 2.08–2.10 Å
F ×4 at 0.1875 0.3063 0.1325; neighbours 1 Li at 2.03 Å, 3 Fe at 2.09–2.14 Å
F ×4 at 0.1289 0.8437 0.9671; neighbours 1 Li at 1.81 Å, 2 Fe at 2.03–2.08 Å
Volume 95.2 Å³ per formula unit, formation energy -2.607 eV/atom

---

LiFeF3
Space group Amm2 (No. 38), 20 atoms in the conventional cell
Cell: a = 3.181 Å, b = 9.997 Å, c = 7.102 Å
Li ×2 at 0.0000 0.0000 0.9545; neighbours 6 F at 2.15–2.23 Å
Li ×2 at 0.0000 0.0000 0.5038; neighbours 4 F at 1.83–1.86 Å
Fe ×4 at 0.5000 0.7534 0.2508; neighbours 6 F at 2.03–2.10 Å
F ×4 at 0.0000 0.8690 0.3233; neighbours 1 Li at 1.83 Å, 2 Fe at 2.03 Å
F ×4 at 0.5000 0.3591 0.4997; neighbours 2 Fe at 2.07–2.10 Å, 2 Li at 2.15 Å
F ×4 at 0.0000 0.1267 0.6962; neighbours 2 Li at 1.86–2.23 Å, 2 Fe at 2.07 Å
Volume 56.5 Å³ per formula unit, formation energy -2.681 eV/atom

---

Li2FeF4
Space group P1 (No. 1), 56 atoms in the conventional cell
Cell: a = 4.932 Å, b = 10.220 Å, c = 11.772 Å, α = 89.69 °, β = 89.98 °, γ = 89.86 °
Li ×1 at 0.0147 0.9957 0.6560; neighbours 6 F at 1.95–2.12 Å
Li ×1 at 0.0074 0.0027 0.3355; neighbours 4 F at 1.83–1.98 Å
Li ×1 at 0.5079 0.9956 0.4306; neighbours 6 F at 1.90–2.34 Å
Li ×1 at 0.0662 0.0684 0.0074; neighbours 4 F at 1.77–1.89 Å
Li ×1 at 0.9202 0.6714 0.1452; neighbours 4 F at 1.78–1.88 Å
Li ×1 at 0.9752 0.7568 0.7961; neighbours 5 F at 1.85–2.11 Å
Li ×1 at 0.4659 0.7406 0.2785; neighbours 6 F at 1.92–2.37 Å
Li ×1 at 0.4462 0.8192 0.6545; neighbours 4 F at 1.80–1.93 Å
Li ×1 at 0.4347 0.5675 0.5071; neighbours 4 F at 1.77–1.89 Å
Li ×1 at 0.9923 0.4955 0.9297; neighbours 6 F at 1.90–2.32 Å
Li ×1 at 0.4931 0.5024 0.8353; neighbours 4 F at 1.83–1.99 Å
Li ×1 at 0.4851 0.4954 0.1555; neighbours 6 F at 1.95–2.12 Å
Li ×1 at 0.5784 0.1726 0.6457; neighbours 4 F at 1.78–1.88 Å
Li ×1 at 0.5256 0.2569 0.2959; neighbours 5 F at 1.85–2.13 Å
Li ×1 at 0.0317 0.2414 0.7794; neighbours 6 F at 1.92–2.33 Å
Li ×1 at 0.0546 0.3197 0.1541; neighbours 4 F at 1.80–1.93 Å
Fe ×1 at 0.5126 0.9968 0.8657; neighbours 6 F at 1.96–2.18 Å
Fe ×1 at 0.5099 0.9968 0.1559; neighbours 6 F at 1.95–2.15 Å
Fe ×1 at 0.9962 0.7693 0.5033; neighbours 6 F at 1.93–2.15 Å
Fe ×1 at 0.4749 0.7320 0.0050; neighbours 6 F at 1.96–2.16 Å
Fe ×1 at 0.9909 0.4970 0.6557; neighbours 6 F at 1.95–2.16 Å
Fe ×1 at 0.9875 0.4969 0.3657; neighbours 6 F at 1.96–2.18 Å
Fe ×1 at 0.5047 0.2691 0.0029; neighbours 6 F at 1.93–2.15 Å
Fe ×1 at 0.0238 0.2321 0.5053; neighbours 6 F at 1.96–2.16 Å
F ×1 at 0.2963 0.9098 0.2806; neighbours 3 Li at 1.83–2.24 Å, 1 Fe at 2.01 Å
F ×1 at 0.2497 0.8977 0.7688; neighbours 3 Li at 1.84–2.02 Å, 1 Fe at 2.01 Å
F ×1 at 0.2940 0.9245 0.0142; neighbours 1 Li at 1.85 Å, 3 Fe at 2.12–2.18 Å
F ×1 at 0.7249 0.8309 0.8937; neighbours 1 Li at 1.85 Å, 2 Fe at 2.02–2.06 Å
F ×1 at 0.7008 0.8203 0.1338; neighbours 2 Li at 1.87–2.21 Å, 2 Fe at 2.05–2.09 Å
F ×1 at 0.2728 0.9113 0.5353; neighbours 3 Li at 1.89–2.09 Å, 1 Fe at 2.03 Å
F ×1 at 0.7778 0.8588 0.3909; neighbours 1 Fe at 1.93 Å, 3 Li at 1.97–2.37 Å
F ×1 at 0.8103 0.8312 0.6500; neighbours 3 Li at 1.80–2.04 Å, 1 Fe at 2.06 Å
F ×1 at 0.2804 0.6590 0.1484; neighbours 3 Li at 1.78–1.97 Å, 1 Fe at 2.08 Å
F ×1 at 0.2502 0.6426 0.8925; neighbours 1 Fe at 1.96 Å, 3 Li at 1.99–2.11 Å
F ×1 at 0.7395 0.5795 0.0299; neighbours 3 Li at 1.88–2.12 Å, 1 Fe at 2.05 Å
F ×1 at 0.2463 0.6616 0.6204; neighbours 2 Li at 1.89–1.93 Å, 2 Fe at 2.14 Å
F ×1 at 0.2471 0.6562 0.3931; neighbours 2 Li at 1.86–1.93 Å, 2 Fe at 2.10–2.14 Å
F ×1 at 0.7920 0.5865 0.5119; neighbours 1 Li at 1.77 Å, 3 Fe at 2.13–2.18 Å
F ×1 at 0.7373 0.5934 0.2662; neighbours 3 Li at 1.86–2.07 Å, 1 Fe at 1.96 Å
F ×1 at 0.7844 0.5898 0.7720; neighbours 3 Li at 1.85–2.32 Å, 1 Fe at 1.95 Å
F ×1 at 0.2045 0.4098 0.7806; neighbours 3 Li at 1.83–2.23 Å, 1 Fe at 2.01 Å
F ×1 at 0.2505 0.3978 0.2685; neighbours 3 Li at 1.84–2.02 Å, 1 Fe at 2.01 Å
F ×1 at 0.2062 0.4241 0.5142; neighbours 1 Li at 1.85 Å, 3 Fe at 2.11–2.18 Å
F ×1 at 0.7978 0.3213 0.6338; neighbours 2 Li at 1.87–2.22 Å, 2 Fe at 2.05–2.09 Å
F ×1 at 0.7746 0.3315 0.3936; neighbours 1 Li at 1.85 Å, 2 Fe at 2.02–2.06 Å
F ×1 at 0.2279 0.4116 0.0349; neighbours 3 Li at 1.89–2.09 Å, 1 Fe at 2.03 Å
F ×1 at 0.7242 0.3577 0.8904; neighbours 1 Fe at 1.93 Å, 3 Li at 1.97–2.33 Å
F ×1 at 0.6905 0.3310 0.1495; neighbours 3 Li at 1.80–2.05 Å, 1 Fe at 2.06 Å
F ×1 at 0.2183 0.1592 0.6488; neighbours 3 Li at 1.78–1.98 Å, 1 Fe at 2.08 Å
F ×1 at 0.2490 0.1425 0.3928; neighbours 1 Fe at 1.96 Å, 3 Li at 1.98–2.13 Å
F ×1 at 0.7594 0.0803 0.5305; neighbours 3 Li at 1.88–2.12 Å, 1 Fe at 2.05 Å
F ×1 at 0.2548 0.1621 0.1203; neighbours 2 Li at 1.89–1.93 Å, 2 Fe at 2.14 Å
F ×1 at 0.2529 0.1566 0.8932; neighbours 2 Li at 1.86–1.93 Å, 2 Fe at 2.10–2.13 Å
F ×1 at 0.7085 0.0858 0.0120; neighbours 1 Li at 1.77 Å, 3 Fe at 2.13–2.18 Å
F ×1 at 0.7617 0.0939 0.7665; neighbours 3 Li at 1.86–2.06 Å, 1 Fe at 1.96 Å
F ×1 at 0.7158 0.0900 0.2717; neighbours 3 Li at 1.85–2.34 Å, 1 Fe at 1.95 Å
Volume 74.2 Å³ per formula unit, formation energy -2.836 eV/atom

---

Li2Fe3F8
Space group P2_1/c (No. 14), 26 atoms in the conventional cell
Cell: a = 5.630 Å, b = 8.411 Å, c = 9.012 Å, β = 120.31 °
Li ×4 at 0.6235 0.3026 0.6881; neighbours 4 F at 1.81–1.95 Å
Fe ×2 at 0.0000 0.0000 0.0000; neighbours 6 F at 2.00–2.12 Å
Fe ×4 at 0.9953 0.3544 0.1085; neighbours 5 F at 1.94–2.10 Å
F ×4 at 0.1575 0.8910 0.2441; neighbours 2 Fe at 1.94–2.12 Å, 1 Li at 1.95 Å
F ×4 at 0.7939 0.4415 0.8651; neighbours 1 Li at 1.81 Å, 2 Fe at 2.03 Å
F ×4 at 0.2392 0.6449 0.4567; neighbours 1 Li at 1.87 Å, 2 Fe at 2.00–2.10 Å
F ×4 at 0.7461 0.7962 0.9042; neighbours 1 Li at 1.81 Å, 2 Fe at 1.98–2.12 Å
Volume 184.2 Å³ per formula unit, formation energy -2.596 eV/atom

---

Li2FeF4
Space group Pbam (No. 55), 14 atoms in the conventional cell
Cell: a = 4.952 Å, b = 9.427 Å, c = 3.155 Å
Li ×4 at 0.0173 0.6822 0.5000; neighbours 4 F at 1.86–1.93 Å
Fe ×2 at 0.0000 0.0000 0.0000; neighbours 6 F at 1.97–2.12 Å
F ×4 at 0.3188 0.1246 0.0000; neighbours 2 Li at 1.86 Å, 1 Fe at 1.97 Å
F ×4 at 0.3454 0.3736 0.5000; neighbours 2 Li at 1.87–1.93 Å, 2 Fe at 2.12 Å
Volume 73.6 Å³ per formula unit, formation energy -2.864 eV/atom

* * *

### Li2Fe3F8
Space group P2_1/c (No. 14), 52 atoms in the conventional cell
Cell: a = 8.702 Å, b = 11.089 Å, c = 6.394 Å, β = 95.96 °
Li ×4 at 0.9355 0.3999 0.6033; neighbours 5 F at 1.77–2.04 Å
Li ×4 at 0.5821 0.5732 0.7946; neighbours 4 F at 1.79–1.88 Å
Fe ×4 at 0.9258 0.6077 0.8647; neighbours 6 F at 1.98–2.18 Å
Fe ×4 at 0.7284 0.9098 0.8163; neighbours 5 F at 1.93–2.17 Å
Fe ×4 at 0.6721 0.3003 0.8502; neighbours 6 F at 1.98–2.27 Å
F ×4 at 0.8876 0.4158 0.9071; neighbours 1 Li at 2.04 Å, 3 Fe at 2.08–2.27 Å
F ×4 at 0.9118 0.7856 0.8565; neighbours 1 Li at 1.84 Å, 2 Fe at 1.98–2.10 Å
F ×4 at 0.9234 0.0318 0.8240; neighbours 2 Li at 1.93 Å, 2 Fe at 2.05–2.17 Å
F ×4 at 0.7609 0.3163 0.5650; neighbours 1 Li at 1.77 Å, 2 Fe at 1.98–2.06 Å
F ×4 at 0.7287 0.8888 0.5166; neighbours 1 Li at 1.86 Å, 2 Fe at 1.93–2.06 Å
F ×4 at 0.7427 0.5832 0.6203; neighbours 1 Li at 1.88 Å, 2 Fe at 1.94–2.13 Å
F ×4 at 0.5780 0.1642 0.6452; neighbours 1 Li at 1.79 Å, 2 Fe at 2.11–2.17 Å
F ×4 at 0.5031 0.4211 0.7306; neighbours 1 Li at 1.85 Å, 2 Fe at 2.01–2.08 Å
Volume 153.4 Å³ per formula unit, formation energy -2.600 eV/atom

### LiFeF3
Space group C2/c (No. 15), 40 atoms in the conventional cell
Cell: a = 11.411 Å, b = 7.599 Å, c = 5.751 Å, β = 112.79 °
Li ×4 at 0.5000 0.4286 0.7500; neighbours 6 F at 2.01–2.11 Å
Li ×4 at 0.5000 0.8103 0.7500; neighbours 4 F at 1.84 Å
Fe ×8 at 0.2520 0.0900 0.6938; neighbours 6 F at 1.97–2.20 Å
F ×8 at 0.5719 0.6435 0.6147; neighbours 3 Li at 1.84–2.11 Å, 1 Fe at 1.97 Å
F ×8 at 0.8184 0.8441 0.7104; neighbours 3 Fe at 2.06–2.20 Å, 1 Li at 2.10 Å
F ×8 at 0.3642 0.9502 0.5674; neighbours 1 Li at 1.84 Å, 2 Fe at 2.00–2.05 Å
Volume 57.5 Å³ per formula unit, formation energy -2.693 eV/atom

### LiFeF3
Space group P1 (No. 1), 20 atoms in the conventional cell
Cell: a = 5.248 Å, b = 5.265 Å, c = 9.792 Å, α = 82.27 °, β = 74.47 °, γ = 60.39 °
Li ×1 at 0.2865 0.2567 0.9316; neighbours 4 F at 1.86–1.93 Å
Li ×1 at 0.4569 0.2605 0.5702; neighbours 4 F at 1.84–1.92 Å
Li ×1 at 0.5245 0.7605 0.4303; neighbours 4 F at 1.84–1.93 Å
Li ×1 at 0.7153 0.7567 0.0690; neighbours 4 F at 1.86–1.92 Å
Fe ×1 at 0.2899 0.4219 0.2486; neighbours 6 F at 1.99–2.12 Å
Fe ×1 at 0.9538 0.0825 0.2504; neighbours 6 F at 1.99–2.13 Å
Fe ×1 at 0.0412 0.9218 0.7517; neighbours 6 F at 1.99–2.12 Å
Fe ×1 at 0.7075 0.5825 0.7493; neighbours 6 F at 1.99–2.13 Å
F ×1 at 0.4405 0.9014 0.6164; neighbours 2 Li at 1.92 Å, 2 Fe at 2.12 Å
F ×1 at 0.0048 0.2407 0.8563; neighbours 1 Li at 1.86 Å, 2 Fe at 1.99–2.09 Å
F ×1 at 0.6597 0.8985 0.8829; neighbours 2 Li at 1.91 Å, 2 Fe at 2.12 Å
F ×1 at 0.7534 0.2484 0.6411; neighbours 1 Li at 1.84 Å, 2 Fe at 2.05 Å
F ×1 at 0.0829 0.6003 0.6415; neighbours 1 Li at 1.92 Å, 2 Fe at 2.01 Å
F ×1 at 0.5552 0.4008 0.3835; neighbours 2 Li at 1.91 Å, 2 Fe at 2.12 Å
F ×1 at 0.3285 0.5887 0.8636; neighbours 1 Li at 1.88 Å, 2 Fe at 1.99–2.07 Å
F ×1 at 0.0402 0.3993 0.1169; neighbours 2 Li at 1.92 Å, 2 Fe at 2.12 Å
F ×1 at 0.3575 0.7418 0.1435; neighbours 1 Li at 1.86 Å, 2 Fe at 1.99–2.09 Å
F ×1 at 0.2218 0.0991 0.3584; neighbours 1 Li at 1.91 Å, 2 Fe at 2.01 Å
F ×1 at 0.8921 0.7475 0.3587; neighbours 1 Li at 1.84 Å, 2 Fe at 2.05 Å
F ×1 at 0.6881 0.0901 0.1362; neighbours 1 Li at 1.88 Å, 2 Fe at 1.99–2.08 Å
Volume 56.7 Å³ per formula unit, formation energy -2.709 eV/atom